Solid-state reactions, energies at 0 K (calculated)

BaS + CdBr2 → BaBr2 + CdS   -29 ± 3 kcal/mol
3 CdCl2 + Nd2S3 → 3 CdS + 2 NdCl3   -45 ± 7 kcal/mol
Na2Te + SrS → Na2S + SrTe   9 ± 3 kcal/mol
3 CsBr + YCl3 → 3 CsCl + YBr3   13 ± 1.7 kcal/mol
4 RbI + ZrTe2 → 2 Rb2Te + ZrI4   108 ± 8 kcal/mol
3 CdO + Lu2Se3 → 3 CdSe + Lu2O3   -134 ± 8 kcal/mol
2 NaI + ZnBr2 → 2 NaBr + ZnI2   -6 ± 1.2 kcal/mol
2 YI3 + La2Se3 → Y2Se3 + 2 LaI3   -8 ± 9 kcal/mol
Sc2S3 + 2 LaI3 → 2 ScI3 + La2S3   50 ± 7 kcal/mol
4 LuF3 + 3 HfSe2 → 2 Lu2Se3 + 3 HfF4   47 ± 17 kcal/mol

---

3 BeTe + 2 NdF3 → 3 BeF2 + Nd2Te3   -51 ± 10 kcal/mol
2 NaF + BeTe → Na2Te + BeF2   -23 ± 4 kcal/mol
3 K2S + Nd2Te3 → 3 K2Te + Nd2S3   -66 ± 10 kcal/mol
3 Cs2S + 2 LuCl3 → 6 CsCl + Lu2S3   -192 ± 9 kcal/mol

---

6 LiBr + Sc2S3 -> 3 Li2S + 2 ScBr3   89 ± 9 kcal/mol
3 ZnSe + 2 AlF3 -> 3 ZnF2 + Al2Se3   176 ± 10 kcal/mol
6 NaCl + Lu2Te3 -> 3 Na2Te + 2 LuCl3   88 ± 12 kcal/mol